Crystal structures (calculated, ±0.7 kcal/mol per atom)

Cs2NaAsO4
Space group P2_1/m (No. 11), 16 atoms in the conventional cell
Cell: a = 6.009 Å, b = 6.107 Å, c = 8.217 Å, β = 92.30 °
Cs ×2 at 0.8335 0.2500 0.8114; neighbours 10 O at 3.00–3.57 Å
Cs ×2 at 0.2984 0.2500 0.5066; neighbours 9 O at 3.03–3.78 Å
Na ×2 at 0.6406 0.7500 0.9781; neighbours 5 O at 2.28–2.47 Å
As ×2 at 0.7856 0.2500 0.2407; neighbours 4 O at 1.69 Å
O ×4 at 0.3564 0.9726 0.8298; neighbours 1 As at 1.69 Å, 2 Na at 2.31–2.47 Å, 5 Cs at 3.16–3.78 Å
O ×2 at 0.9537 0.7500 0.8297; neighbours 1 As at 1.69 Å, 1 Na at 2.28 Å, 4 Cs at 3.10–3.17 Å
O ×2 at 0.2017 0.7500 0.5537; neighbours 1 As at 1.69 Å, 5 Cs at 3.00–3.14 Å
Volume 150.7 Å³ per formula unit, formation energy -370 kcal/mol

K2GeF6
Space group P-3m1 (No. 164), 9 atoms in the conventional cell
Cell: a = 5.569 Å, c = 4.582 Å
K ×2 at 0.3333 0.6667 0.6972; neighbours 12 F at 2.79–2.95 Å
Ge ×1 at 0.0000 0.0000 0.0000; neighbours 6 F at 1.79 Å
F ×6 at 0.8463 0.1537 0.7808; neighbours 1 Ge at 1.79 Å, 4 K at 2.79–2.95 Å
Volume 123.1 Å³ per formula unit, formation energy -626 kcal/mol
Same arrangement of atoms: K2ReF6, Cs2IrF6, Cs2ZrF6, Rb2GeF6

Na14Zn4Sc4Si5S7O48
Space group P1 (No. 1), 246 atoms in the conventional cell
Cell: a = 8.940 Å, b = 15.689 Å, c = 21.716 Å, α = 87.13 °, β = 89.77 °, γ = 89.82 °
Na: neighbours 6 to 9 O at 2.28–3.04 Å
Sc: neighbours 6 O at 1.91–2.42 Å
Zn: neighbours 4 to 5 O at 1.87–2.33 Å
Si: neighbours 4 O at 1.61–1.65 Å
S: neighbours 4 O at 1.44–1.50 Å
O: neighbours 0 to 1 Si at 1.61–1.65 Å, 0 to 1 Zn at 1.87–2.33 Å, 0 to 4 Na at 2.28–3.04 Å, 0 to 1 S at 1.44–1.50 Å, 0 to 1 Sc at 1.91–2.42 Å
Volume 1013.9 Å³ per formula unit, formation energy -4550 kcal/mol